Relaxed crystal structures (computed, ±1.5 kcal/mol per atom)

### LiVO2F2
Space group Pca2_1 (No. 29), 24 atoms in the conventional cell
Cell: a = 9.080 Å, b = 5.118 Å, c = 5.499 Å
Li ×4 at 0.1423 0.6137 0.5969
V ×4 at 0.1266 0.1266 0.9458
O ×4 at 0.9937 0.9797 0.6412
O ×4 at 0.2574 0.2583 0.1136
F ×4 at 0.9798 0.5757 0.3634
F ×4 at 0.2236 0.8111 0.8757
Volume 63.9 Å³ per formula unit, formation energy -375 kcal/mol

### SnC8N2S6
Space group P1 (No. 1), 68 atoms in the conventional cell
Cell: a = 7.748 Å, b = 12.230 Å, c = 12.943 Å, α = 103.13 °, β = 103.94 °, γ = 106.74 °
Sn: neighbours 0 to 1 C at 2.26 Å, 3 to 6 S at 2.49–3.10 Å, 0 to 1 N at 2.49 Å
C: neighbours 0 to 1 N at 1.30–1.57 Å, 1 to 3 C at 1.34–1.73 Å, 0 to 3 S at 1.59–1.87 Å, 0 to 1 Sn at 2.26 Å
S: neighbours 1 to 2 C at 1.59–1.87 Å, 0 to 1 Sn at 2.49–3.10 Å
N: neighbours 2 to 3 C at 1.30–1.57 Å, 0 to 1 Sn at 2.49 Å
Volume 270.1 Å³ per formula unit, formation energy 314 kcal/mol

### ZrIrAl
Space group Amm2 (No. 38), 24 atoms in the conventional cell
Cell: a = 8.227 Å, b = 5.328 Å, c = 9.133 Å
Zr ×4 at 0.7923 0.0000 0.3342
Zr ×4 at 0.6779 0.0000 0.6704
Al ×4 at 0.7460 0.0000 0.9940
Al ×4 at 0.0000 0.2423 0.5872
Ir ×2 at 0.0000 0.0000 0.8304
Ir ×4 at 0.5000 0.7526 0.4159
Ir ×2 at 0.5000 0.0000 0.1665
Volume 50.0 Å³ per formula unit, formation energy -57 kcal/mol

### LiOsAl2
Space group Fm-3m (No. 225), 16 atoms in the conventional cell
Cell: a = 6.001 Å
Li ×4 at 0.0000 0.0000 0.0000
Al ×8 at 0.7500 0.7500 0.2500
Os ×4 at 0.5000 0.0000 0.0000
Volume 54.0 Å³ per formula unit, formation energy -31 kcal/mol
Same arrangement of atoms: Mg2RhCd, TiCu2Ga, Hf2ReCo, Sc2CoNi

### MgURu2
Space group Fm-3m (No. 225), 16 atoms in the conventional cell
Cell: a = 6.478 Å
Mg ×4 at 0.0000 0.0000 0.5000
U ×4 at 0.0000 0.5000 0.5000
Ru ×8 at 0.2500 0.7500 0.7500
Volume 68.0 Å³ per formula unit, formation energy -21 kcal/mol
Same arrangement of atoms: TmTaOs2, HoPaOs2, LaPmIr2

### K7NbS6O24
Space group R-3 (No. 148), 114 atoms in the conventional cell
Cell: a = 15.109 Å, c = 9.167 Å
K ×3 at 0.0000 0.0000 0.5000
K ×18 at 0.0517 0.4477 0.2835
Nb ×3 at 0.0000 0.0000 0.0000
S ×18 at 0.6341 0.1416 0.1093
O ×18 at 0.0723 0.4069 0.8331
O ×18 at 0.7677 0.9097 0.2187
O ×18 at 0.4300 0.7802 0.5443
O ×18 at 0.8371 0.9901 0.6319
Volume 604.1 Å³ per formula unit, formation energy -1795 kcal/mol
Same arrangement of atoms: K7TaS6O24

### Li4CoO3
Space group Cc (No. 9), 32 atoms in the conventional cell
Cell: a = 9.881 Å, b = 5.021 Å, c = 6.788 Å, β = 111.52 °
Li ×4 at 0.0247 0.7850 0.9112
Li ×4 at 0.4582 0.8457 0.7195
Li ×4 at 0.2109 0.1456 0.8171
Li ×4 at 0.1011 0.6543 0.6075
Co ×4 at 0.3410 0.6412 0.9954
O ×4 at 0.3936 0.9844 0.9427
O ×4 at 0.1625 0.4910 0.8904
O ×4 at 0.0269 0.9982 0.6580
Volume 78.3 Å³ per formula unit, formation energy -336 kcal/mol

### Pr2Rh3Al9
Space group Cmcm (No. 63), 56 atoms in the conventional cell
Cell: a = 13.023 Å, b = 7.630 Å, c = 9.553 Å
Pr ×8 at 0.6622 0.3334 0.2500
Al ×4 at 0.5000 0.6308 0.2500
Al ×16 at 0.3336 0.6691 0.0729
Al ×8 at 0.5000 0.8343 0.5465
Al ×8 at 0.3961 0.9440 0.2500
Rh ×8 at 0.6709 0.0000 0.0000
Rh ×4 at 0.5000 0.5000 0.0000
Volume 237.3 Å³ per formula unit, formation energy -274 kcal/mol

Relaxed crystal structures (±1.2 kcal/mol per atom)

### MnCuAs
Space group Pnma (No. 62), 12 atoms in the conventional cell
Cell: a = 6.565 Å, b = 3.853 Å, c = 7.341 Å
Mn ×4 at 0.9521 0.2500 0.6868
Cu ×4 at 0.8770 0.2500 0.0629
As ×4 at 0.2565 0.2500 0.1212
Volume 46.4 Å³ per formula unit, formation energy -16 kcal/mol

### CsTiP2S8
Space group Cc (No. 9), 96 atoms in the conventional cell
Cell: a = 21.833 Å, b = 6.871 Å, c = 17.060 Å, β = 98.76 °
Cs ×4 at 0.4106 0.2938 0.3478
Cs ×4 at 0.2533 0.2322 0.6163
Ti ×4 at 0.4962 0.1617 0.1036
Ti ×4 at 0.1480 0.8786 0.8466
P ×4 at 0.0692 0.3541 0.2109
P ×4 at 0.0765 0.1706 0.4859
P ×4 at 0.3601 0.7254 0.6007
P ×4 at 0.2670 0.8612 0.3573
S ×4 at 0.2594 0.8625 0.9000
S ×4 at 0.3419 0.8022 0.3122
S ×4 at 0.3362 0.5548 0.4961
S ×4 at 0.0317 0.3920 0.7434
S ×4 at 0.4876 0.7713 0.4624
S ×4 at 0.2922 0.2614 0.1630
S ×4 at 0.4364 0.5684 0.6466
S ×4 at 0.1813 0.8242 0.2909
S ×4 at 0.1629 0.6557 0.7423
S ×4 at 0.0410 0.3437 0.0919
S ×4 at 0.0939 0.9167 0.4317
S ×4 at 0.3943 0.9869 0.5702
S ×4 at 0.0435 0.8724 0.7750
S ×4 at 0.1351 0.6343 0.9465
S ×4 at 0.2515 0.6579 0.4474
S ×4 at 0.0899 0.1456 0.6059
Volume 316.2 Å³ per formula unit, formation energy -224 kcal/mol